# Crystal structure (computed, from a machine-learned potential, ±0.03 eV/atom)

### V3O2F6
Space group Pc (No. 7), 22 atoms in the conventional cell
Cell: a = 5.400 Å, b = 4.645 Å, c = 10.128 Å, β = 96.35 °
V ×2 at 0.4992 0.2530 0.9963; neighbours 4 F at 1.92–1.97 Å, 2 O at 1.94–2.05 Å
V ×2 at 0.7248 0.7721 0.2447; neighbours 2 O at 1.72–1.89 Å, 4 F at 1.90–1.97 Å
V ×2 at 0.2539 0.2659 0.2549; neighbours 2 O at 1.91–2.08 Å, 4 F at 1.92–1.95 Å
O ×2 at 0.5391 0.0456 0.1765; neighbours 3 V at 1.72–2.08 Å
O ×2 at 0.4787 0.5622 0.3235; neighbours 3 V at 1.89–1.94 Å
F ×2 at 0.7024 0.5529 0.0813; neighbours 2 V at 1.92–1.94 Å
F ×2 at 0.2204 0.4196 0.0776; neighbours 2 V at 1.92–1.95 Å
F ×2 at 0.0289 0.9571 0.1946; neighbours 2 V at 1.93–1.97 Å
F ×2 at 0.9673 0.4752 0.3060; neighbours 2 V at 1.95 Å
F ×2 at 0.7821 0.9245 0.4200; neighbours 2 V at 1.90–1.97 Å
F ×2 at 0.3032 0.0660 0.4246; neighbours 2 V at 1.92–1.95 Å
Volume 126.2 Å³ per formula unit, formation energy -2.931 eV/atom